# Lowest-energy products of mixtures of solids, 0 K (computed, from a machine-learned potential)

ReO2 + 4 K → Re + 2 K2O   -2.63 ± 0.14 eV
DyBr3 + LiBr: no products of lower energy found

---

3 ReO2 + 4 Er → 3 Re + 2 Er2O3   -2459 ± 20 kJ/mol
UCl6 + 2 MoCl4 → 2 MoCl5 + UCl4   -34 ± 12 kJ/mol
3 PdCl2 + 2 Pr → 3 Pd + 2 PrCl3   -1542 ± 20 kJ/mol

---

# Bond lengths by coordination number

{"bond": "Re(V)–O", "neighbours": "6", "average length, median (Å)": "1.96", "average length, middle 80% (Å)": "1.93–1.97", "crystals": "24", "example": "LiLa2ReO6"}

---

# Crystal structures (±0.04 eV per atom)

### Sr2ZnReO6
Space group C2/m (No. 12), 20 atoms in the conventional cell
Cell: a = 7.737 Å, b = 8.073 Å, c = 5.506 Å, β = 134.56 °
Sr ×4 at 0.5000 0.2518 0.5000; neighbours 12 O at 2.56–3.06 Å
Zn ×2 at 0.5000 0.5000 0.0000; neighbours 6 O at 2.05–2.10 Å
Re ×2 at 0.5000 0.0000 0.0000; neighbours 6 O at 1.86–1.94 Å
O ×4 at 0.0000 0.2595 0.0000; neighbours 1 Re at 1.94 Å, 1 Zn at 2.10 Å, 4 Sr at 2.75 Å
O ×4 at 0.6925 0.0000 0.9119; neighbours 1 Re at 1.86 Å, 1 Zn at 2.07 Å, 4 Sr at 2.60–3.06 Å
O ×4 at 0.2864 0.5000 0.4837; neighbours 1 Re at 1.93 Å, 1 Zn at 2.05 Å, 4 Sr at 2.56–3.05 Å
Volume 122.5 Å³ per formula unit, formation energy -24.19 eV per formula unit

---

### Tb5Re2O12
Space group C2/m (No. 12), 38 atoms in the conventional cell
Cell: a = 12.434 Å, b = 5.627 Å, c = 7.502 Å, β = 107.83 °
Tb ×4 at 0.1947 0.5000 0.3563; neighbours 7 O at 2.28–2.40 Å
Tb ×4 at 0.1871 0.5000 0.8303; neighbours 7 O at 2.26–2.44 Å
Tb ×2 at 0.0000 0.0000 0.5000; neighbours 6 O at 2.21–2.31 Å
Re ×4 at 0.0000 0.7852 0.0000; neighbours 6 O at 1.96–2.08 Å, 1 Re at 2.42 Å
O ×4 at 0.0010 0.0000 0.7950; neighbours 2 Re at 1.96 Å, 1 Tb at 2.21 Å
O ×8 at 0.3347 0.2458 0.9156; neighbours 1 Re at 1.97 Å, 3 Tb at 2.26–2.44 Å
O ×4 at 0.4991 0.0000 0.8239; neighbours 2 Re at 2.08 Å, 2 Tb at 2.32–2.37 Å
O ×8 at 0.1541 0.2516 0.5739; neighbours 4 Tb at 2.28–2.32 Å
Volume 249.8 Å³ per formula unit, formation energy -60.14 eV per formula unit

---

### ReTeO3
Space group Pm-3m (No. 221), 5 atoms in the conventional cell
Cell: a = 3.966 Å
Re ×1 at 0.0000 0.0000 0.0000; neighbours 6 O at 1.98 Å, 8 Te at 3.43 Å
Te ×1 at 0.5000 0.5000 0.5000; neighbours 8 Re at 3.43 Å
O ×3 at 0.0000 0.0000 0.5000; neighbours 2 Re at 1.98 Å
Volume 62.4 Å³ per formula unit, formation energy -2.93 eV per formula unit

---

### ThReO3
Space group Pm-3m (No. 221), 5 atoms in the conventional cell
Cell: a = 3.961 Å
Th ×1 at 0.5000 0.5000 0.5000; neighbours 12 O at 2.80 Å
Re ×1 at 0.0000 0.0000 0.0000; neighbours 6 O at 1.98 Å
O ×3 at 0.0000 0.0000 0.5000; neighbours 2 Re at 1.98 Å, 4 Th at 2.80 Å
Volume 62.1 Å³ per formula unit, formation energy -9.20 eV per formula unit
Same arrangement of atoms: CeTiO3, TlCoF3, YbCrO3, RbErO3

---

### TlReO2
Space group P1 (No. 1), 16 atoms in the conventional cell
Cell: a = 5.668 Å, b = 6.402 Å, c = 6.795 Å, α = 95.08 °, β = 97.91 °, γ = 103.99 °
Tl ×1 at 0.9943 0.2549 0.6301; neighbours 5 O at 2.74–3.13 Å
Tl ×1 at 0.7216 0.3898 0.0596; neighbours 7 O at 2.47–3.11 Å
Tl ×1 at 0.5029 0.3927 0.5485; neighbours 2 O at 2.55–2.87 Å
Tl ×1 at 0.2375 0.8003 0.6331; neighbours 5 O at 2.46–3.07 Å
Re ×1 at 0.6766 0.8873 0.1420; neighbours 6 O at 1.95–2.12 Å, 1 Re at 2.50 Å
Re ×1 at 0.7588 0.8291 0.6803; neighbours 3 O at 1.83–2.16 Å
Re ×1 at 0.2370 0.8974 0.1335; neighbours 6 O at 1.95–2.08 Å, 1 Re at 2.50 Å
Re ×1 at 0.2247 0.3782 0.1379; neighbours 4 O at 1.96–2.15 Å
O ×1 at 0.8956 0.7543 0.9707; neighbours 3 Re at 2.04–2.16 Å, 1 Tl at 2.47 Å
O ×1 at 0.6699 0.0103 0.8848; neighbours 2 Re at 1.93–1.98 Å, 3 Tl at 2.54–2.96 Å
O ×1 at 0.1694 0.6406 0.2800; neighbours 2 Re at 1.98 Å, 2 Tl at 2.46–2.80 Å
O ×1 at 0.5351 0.0866 0.2958; neighbours 2 Re at 1.95 Å, 3 Tl at 2.55–3.11 Å
O ×1 at 0.3695 0.6587 0.9961; neighbours 3 Re at 2.05–2.15 Å, 2 Tl at 2.77–2.95 Å
O ×1 at 0.7264 0.7914 0.4062; neighbours 2 Re at 1.83–1.95 Å, 3 Tl at 2.87–3.13 Å
O ×1 at 0.2481 0.1325 0.9541; neighbours 2 Re at 1.96–2.01 Å, 3 Tl at 2.74–2.89 Å
O ×1 at 0.0326 0.0961 0.2473; neighbours 3 Re at 2.08–2.12 Å, 2 Tl at 2.76–3.11 Å
Volume 58.8 Å³ per formula unit, formation energy -2.79 eV per formula unit

---

### Tm6ReO12
Space group R-3 (No. 148), 57 atoms in the conventional cell
Cell: a = 9.630 Å, c = 9.140 Å
Tm ×18 at 0.2124 0.9569 0.6457; neighbours 7 O at 2.16–2.59 Å
Re ×3 at 0.0000 0.0000 0.0000; neighbours 6 O at 1.94 Å
O ×18 at 0.1905 0.9676 0.3998; neighbours 4 Tm at 2.16–2.26 Å
O ×18 at 0.4824 0.6271 0.5556; neighbours 1 Re at 1.94 Å, 3 Tm at 2.31–2.59 Å
Volume 244.7 Å³ per formula unit, formation energy -66.34 eV per formula unit
Same arrangement of atoms: Tm6WO12, Sc6ReO12, Tl6WO12, Y6TeO12

---

# Lowest-energy products of mixtures of solids, 0 K

9 ReO2 + 10 Tb2O3 → Re + 4 Tb5Re2O12   -143 ± 18 kcal/mol
YbCl3 + Au: no products of lower energy found
ZnBr2 + TaBr5: no products of lower energy found
ZnSe + CaSe: no products of lower energy found
3 AsCl5 + 2 Au → 3 AsCl3 + 2 AuCl3   -46 ± 9 kcal/mol
3 PuS2 + 4 La → Pu + 4 LaS + 2 PuS   -264 ± 30 kcal/mol
PdF2 + SnF4: no products of lower energy found
TlCl + YbCl3: no products of lower energy found

---

# Crystal structures (±3 kJ/mol per atom)

ReO2
Space group P4_2/mnm (No. 136), 6 atoms in the conventional cell
Cell: a = 4.871 Å, c = 2.689 Å
Re ×2 at 0.5000 0.5000 0.5000; neighbours 6 O at 1.95–2.01 Å, 2 Re at 2.69 Å
O ×4 at 0.7174 0.7174 0.0000; neighbours 3 Re at 1.95–2.01 Å
Volume 31.9 Å³ per formula unit, formation energy -413 kJ/mol

Re2S2O13
Space group Pbcm (No. 57), 68 atoms in the conventional cell
Cell: a = 7.147 Å, b = 7.146 Å, c = 16.865 Å
Re ×8 at 0.2633 0.1566 0.6018; neighbours 6 O at 1.68–2.21 Å
S ×4 at 0.8603 0.2500 0.5000; neighbours 4 O at 1.46 Å
S ×4 at 0.2309 0.8745 0.7500; neighbours 4 O at 1.41–1.56 Å
O ×4 at 0.3064 0.2500 0.5000; neighbours 2 Re at 1.87 Å
O ×8 at 0.2263 0.3576 0.6505; neighbours 1 Re at 1.68 Å
O ×8 at 0.4881 0.1094 0.6236; neighbours 1 Re at 1.68 Å
O ×8 at 0.9776 0.1578 0.5605; neighbours 1 S at 1.48 Å, 1 Re at 2.16 Å
O ×4 at 0.1325 0.7036 0.7500; neighbours 1 S at 1.41 Å
O ×4 at 0.4296 0.8797 0.7500; neighbours 1 S at 1.42 Å
O ×8 at 0.1550 0.9931 0.6794; neighbours 1 S at 1.56 Å, 1 Re at 1.92 Å
O ×8 at 0.7377 0.1100 0.4640; neighbours 1 S at 1.46 Å, 1 Re at 2.21 Å
Volume 215.3 Å³ per formula unit, formation energy -2324 kJ/mol

Re2S2O13
Space group Pba2 (No. 32), 34 atoms in the conventional cell
Cell: a = 8.370 Å, b = 9.589 Å, c = 5.909 Å
Re ×4 at 0.1772 0.6078 0.9625; neighbours 6 O at 1.68–2.16 Å
S ×4 at 0.3645 0.8239 0.2909; neighbours 4 O at 1.41–1.54 Å
O ×4 at 0.3404 0.6865 0.1591; neighbours 1 S at 1.54 Å, 1 Re at 1.95 Å
O ×4 at 0.2687 0.9291 0.1680; neighbours 1 S at 1.48 Å, 1 Re at 2.15 Å
O ×4 at 0.5367 0.8530 0.2627; neighbours 1 S at 1.48 Å, 1 Re at 2.16 Å
O ×4 at 0.3212 0.8077 0.5198; neighbours 1 S at 1.41 Å
O ×2 at 0.0000 0.5000 0.8801; neighbours 2 Re at 1.87 Å
O ×4 at 0.1113 0.7598 0.8560; neighbours 1 Re at 1.68 Å
O ×4 at 0.3069 0.5511 0.7659; neighbours 1 Re at 1.68 Å
Volume 237.1 Å³ per formula unit, formation energy -2327 kJ/mol

---

# Bond lengths by coordination number

Re(VI)–O: neighbours 4; average length, median 1.78 Å; average length, middle 80% 1.77–1.79 Å; crystals 4; example Cs2MgRe2O8. Re(VI)–O: neighbours 6; average length, median 1.91 Å; average length, middle 80% 1.90–1.92 Å; crystals 22; example Sr2MgReO6.

---

# Lowest-energy products of mixtures of solids, 0 K

3 Re2O7 + 14 Tm -> 6 Re + 7 Tm2O3
Formation energies (eV): Re2O7 -13.34; Tm 0.00; Re 0.00; Tm2O3 -19.70.
ΔE = 6×(0.00) + 7×(-19.70) − 3×(-13.34) − 14×(0.00) = -97.88 ± 0.8 eV

Er2Se3 + ReSe2: no products of lower energy found

2 CoF3 + 3 SnF2 -> 2 CoF2 + Sn3F8
Formation energies (eV): CoF3 -8.161; SnF2 -7.072; CoF2 -6.976; Sn3F8 -27.887.
ΔE = 2×(-6.976) + 1×(-27.887) − 2×(-8.161) − 3×(-7.072) ≈ -4.30 ± 0.12 eV